Crystal structures (computed, from a machine-learned potential, ±0.7 kcal/mol per atom)

### BaCaNiCeO6
Space group F-43m (No. 216), 40 atoms in the conventional cell
Cell: a = 8.072 Å
Ba ×4 at 0.0000 0.0000 0.0000; neighbours 12 O at 2.86 Å
Ca ×4 at 0.0000 0.0000 0.5000; neighbours 12 O at 2.86 Å
Ce ×4 at 0.2500 0.7500 0.2500; neighbours 6 O at 2.17 Å
Ni ×4 at 0.2500 0.7500 0.7500; neighbours 6 O at 1.87 Å
O ×24 at 0.5183 0.2500 0.7500; neighbours 1 Ni at 1.87 Å, 1 Ce at 2.17 Å, 2 Ca at 2.86 Å, 2 Ba at 2.86 Å
Volume 131.5 Å³ per formula unit, formation energy −600 kcal/mol
Same arrangement of atoms: KLaTbGeO6, KLaInSbO6, KPrDySbO6, SrEuZrVO6

---

### BaCaCeSnO6
Space group C2/c (No. 15), 40 atoms in the conventional cell
Cell: a = 8.329 Å, b = 8.298 Å, c = 8.403 Å, β = 90.16 °
Ba ×4 at 0.5000 0.9861 0.2500; neighbours 10 O at 2.71–3.11 Å
Ca ×4 at 0.5000 0.4836 0.2500; neighbours 6 O at 2.41–2.98 Å
Ce ×4 at 0.2500 0.2500 0.5000; neighbours 6 O at 2.18–2.26 Å
Sn ×4 at 0.2500 0.7500 0.5000; neighbours 6 O at 2.04–2.09 Å
O ×8 at 0.5104 0.3009 0.5545; neighbours 1 Sn at 2.09 Å, 1 Ce at 2.26 Å, 2 Ca at 2.43–2.98 Å, 1 Ba at 2.89 Å
O ×8 at 0.2946 0.0084 0.9998; neighbours 1 Sn at 2.04 Å, 1 Ce at 2.18 Å, 2 Ba at 2.71 Å
O ×8 at 0.6952 0.2702 0.2596; neighbours 1 Sn at 2.08 Å, 1 Ce at 2.24 Å, 1 Ca at 2.41 Å, 2 Ba at 2.86–3.11 Å
Volume 145.2 Å³ per formula unit, formation energy −698 kcal/mol

---

### BaCaCeSnO6
Space group F-43m (No. 216), 40 atoms in the conventional cell
Cell: a = 8.437 Å
Ba ×4 at 0.2500 0.7500 0.7500; neighbours 12 O at 2.98 Å
Ca ×4 at 0.2500 0.7500 0.2500; neighbours 12 O at 2.98 Å
Ce ×4 at 0.5000 0.5000 0.0000; neighbours 6 O at 2.18 Å
Sn ×4 at 0.0000 0.0000 0.5000; neighbours 6 O at 2.03 Å
O ×24 at 0.2410 0.0000 0.5000; neighbours 1 Sn at 2.03 Å, 1 Ce at 2.18 Å, 2 Ca at 2.98 Å, 2 Ba at 2.98 Å
Volume 150.1 Å³ per formula unit, formation energy −679 kcal/mol
Same arrangement of atoms: KCaZrSbO6, KSmHfZrO6, KCaBiHfO6, NaTbEuWO6

---

### Ba6CaIrNb2Cl2O12
Space group P1 (No. 1), 24 atoms in the conventional cell
Cell: a = 5.870 Å, b = 6.064 Å, c = 15.438 Å, α = 96.33 °, β = 90.21 °, γ = 118.45 °
Ba ×1 at 0.7330 0.4610 0.6341; neighbours 3 O at 2.55–2.59 Å, 3 Cl at 3.17–3.35 Å
Ba ×1 at 0.5900 0.1711 0.2247; neighbours 9 O at 2.64–3.45 Å, 1 Cl at 3.15 Å
Ba ×1 at 0.2714 0.5440 0.3666; neighbours 3 O at 2.57 Å, 3 Cl at 3.16–3.35 Å
Ba ×1 at 0.2439 0.4810 0.1217; neighbours 10 O at 2.61–3.57 Å
Ba ×1 at 0.7469 0.4905 0.8908; neighbours 10 O at 2.71–3.44 Å
Ba ×1 at 0.4140 0.8260 0.7694; neighbours 9 O at 2.64–3.33 Å, 1 Cl at 3.05 Å
Ca ×1 at 0.4473 0.9109 0.9876; neighbours 5 O at 2.25–2.35 Å
Nb ×1 at 0.9110 0.8133 0.1878; neighbours 6 O at 1.88–2.19 Å
Nb ×1 at 0.0934 0.1878 0.8123; neighbours 6 O at 1.88–2.18 Å
Ir ×1 at 0.9948 0.0032 0.9987; neighbours 4 O at 2.00–2.09 Å
Cl ×1 at 0.3388 0.6795 0.5717; neighbours 4 Ba at 3.05–3.35 Å
Cl ×1 at 0.6647 0.3244 0.4284; neighbours 4 Ba at 3.15–3.35 Å
O ×1 at 0.7227 0.9196 0.0926; neighbours 1 Ir at 2.08 Å, 1 Nb at 2.16 Å, 1 Ca at 2.26 Å, 3 Ba at 2.75–3.30 Å
O ×1 at 0.6151 0.6931 0.2534; neighbours 1 Nb at 1.88 Å, 4 Ba at 2.57–3.08 Å
O ×1 at 0.8728 0.2723 0.7499; neighbours 1 Nb at 1.90 Å, 4 Ba at 2.55–3.33 Å
O ×1 at 0.1450 0.7507 0.2524; neighbours 1 Nb at 1.90 Å, 4 Ba at 2.57–3.45 Å
O ×1 at 0.0654 0.1789 0.2416; neighbours 1 Nb at 2.02 Å, 4 Ba at 2.57–3.11 Å
O ×1 at 0.2741 0.0865 0.9064; neighbours 1 Ir at 2.09 Å, 1 Nb at 2.10 Å, 1 Ca at 2.25 Å, 3 Ba at 2.72–3.44 Å
O ×1 at 0.9372 0.8366 0.7585; neighbours 1 Nb at 1.95 Å, 4 Ba at 2.59–3.05 Å
O ×1 at 0.7916 0.0523 0.9046; neighbours 1 Ir at 2.01 Å, 1 Nb at 2.18 Å, 1 Ca at 2.25 Å, 3 Ba at 2.75–3.27 Å
O ×1 at 0.2411 0.5295 0.8936; neighbours 1 Nb at 2.08 Å, 1 Ca at 2.35 Å, 4 Ba at 2.64–3.57 Å
O ×1 at 0.2078 0.9711 0.0933; neighbours 1 Ir at 2.00 Å, 1 Nb at 2.19 Å, 1 Ca at 2.27 Å, 3 Ba at 2.73–3.16 Å
O ×1 at 0.3930 0.3182 0.7490; neighbours 1 Nb at 1.88 Å, 4 Ba at 2.57–3.10 Å
O ×1 at 0.7850 0.4989 0.1109; neighbours 1 Nb at 1.94 Å, 4 Ba at 2.64–3.40 Å
Volume 479.3 Å³ per formula unit, formation energy −1566 kcal/mol

---

### Ba6CaIrNb2Cl2O12
Space group P1 (No. 1), 24 atoms in the conventional cell
Cell: a = 5.978 Å, b = 5.983 Å, c = 15.580 Å, α = 100.14 °, β = 90.23 °, γ = 119.89 °
Ba ×1 at 0.1445 0.2956 0.3897; neighbours 3 O at 2.72–2.77 Å, 3 Cl at 3.07–3.12 Å
Ba ×1 at 0.2933 0.5891 0.7924; neighbours 9 O at 2.64–3.28 Å, 1 Cl at 3.08 Å
Ba ×1 at 0.5804 0.1664 0.6412; neighbours 3 O at 2.54–2.56 Å, 4 Cl at 3.31–3.69 Å
Ba ×1 at 0.6670 0.3329 0.9177; neighbours 12 O at 2.79–3.21 Å
Ba ×1 at 0.3742 0.7459 0.0468; neighbours 12 O at 2.79–3.58 Å
Ba ×1 at 0.7560 0.5075 0.2011; neighbours 9 O at 2.58–3.41 Å
Ca ×1 at 0.4554 0.9063 0.3070; neighbours 3 O at 2.15 Å, 1 Cl at 2.73 Å
Nb ×1 at 0.9664 0.9355 0.8134; neighbours 6 O at 1.87–2.19 Å, 1 Ir at 2.82 Å
Nb ×1 at 0.0785 0.1524 0.1671; neighbours 6 O at 1.97–2.06 Å, 1 Ir at 2.57 Å
Ir ×1 at 0.0258 0.0496 0.9986; neighbours 6 O at 2.05–2.08 Å, 2 Nb at 2.57–2.82 Å
Cl ×1 at 0.6574 0.3229 0.4460; neighbours 1 Ca at 2.73 Å, 3 Ba at 3.10–3.31 Å
Cl ×1 at 0.2164 0.4392 0.5908; neighbours 5 Ba at 3.07–3.69 Å
O ×1 at 0.6969 0.8801 0.9130; neighbours 1 Ir at 2.05 Å, 1 Nb at 2.19 Å, 4 Ba at 2.65–3.20 Å
O ×1 at 0.8278 0.1045 0.7606; neighbours 1 Nb at 1.87 Å, 4 Ba at 2.56–3.27 Å
O ×1 at 0.8014 0.1060 0.2425; neighbours 1 Nb at 1.97 Å, 1 Ca at 2.17 Å, 4 Ba at 2.73–3.55 Å
O ×1 at 0.2705 0.0213 0.7594; neighbours 1 Nb at 1.87 Å, 4 Ba at 2.56–3.28 Å
O ×1 at 0.7467 0.5801 0.7600; neighbours 1 Nb at 1.88 Å, 4 Ba at 2.54–3.28 Å
O ×1 at 0.3617 0.2154 0.0842; neighbours 1 Nb at 2.06 Å, 1 Ir at 2.08 Å, 4 Ba at 2.58–3.29 Å
O ×1 at 0.3103 0.4988 0.2438; neighbours 1 Nb at 1.97 Å, 1 Ca at 2.17 Å, 4 Ba at 2.72–3.58 Å
O ×1 at 0.9406 0.2986 0.0843; neighbours 1 Nb at 2.05 Å, 1 Ir at 2.08 Å, 4 Ba at 2.58–3.30 Å
O ×1 at 0.8581 0.7935 0.0840; neighbours 1 Nb at 2.05 Å, 1 Ir at 2.08 Å, 4 Ba at 2.59–3.28 Å
O ×1 at 0.1147 0.8117 0.9127; neighbours 1 Ir at 2.05 Å, 1 Nb at 2.19 Å, 4 Ba at 2.64–3.21 Å
O ×1 at 0.1938 0.9913 0.2434; neighbours 1 Nb at 1.97 Å, 1 Ca at 2.15 Å, 4 Ba at 2.73–3.57 Å
O ×1 at 0.1828 0.2974 0.9127; neighbours 1 Ir at 2.05 Å, 1 Nb at 2.18 Å, 4 Ba at 2.65–3.19 Å
Volume 472.8 Å³ per formula unit, formation energy −1551 kcal/mol

---

### Ba6CaIrNb2Cl2O12
Space group P1 (No. 1), 24 atoms in the conventional cell
Cell: a = 6.012 Å, b = 6.020 Å, c = 14.300 Å, α = 87.54 °, β = 89.51 °, γ = 61.66 °
Ba ×1 at 0.6510 0.6960 0.6376; neighbours 3 O at 2.48–2.50 Å, 3 Cl at 3.18–3.35 Å
Ba ×1 at 0.6838 0.6393 0.2107; neighbours 9 O at 2.63–3.48 Å, 1 Cl at 3.49 Å
Ba ×1 at 0.3495 0.3011 0.3659; neighbours 3 O at 2.53–2.58 Å, 3 Cl at 3.23–3.28 Å
Ba ×1 at 0.3396 0.3266 0.0740; neighbours 12 O at 2.75–3.39 Å
Ba ×1 at 0.6770 0.6707 0.9396; neighbours 10 O at 2.71–3.52 Å
Ba ×1 at 0.3222 0.3551 0.7818; neighbours 8 O at 2.50–3.48 Å, 1 Cl at 3.26 Å
Ca ×1 at 1.0000 0.0646 0.5923; neighbours 2 O at 2.24–2.28 Å, 2 Cl at 2.70–2.76 Å
Nb ×1 at 0.0162 0.9809 0.1884; neighbours 6 O at 1.88–2.19 Å, 1 Ir at 2.81 Å
Nb ×1 at 0.9800 0.0059 0.8131; neighbours 6 O at 1.91–2.11 Å, 1 Ir at 2.56 Å
Ir ×1 at 0.0039 0.0057 0.9919; neighbours 6 O at 2.05–2.09 Å, 2 Nb at 2.56–2.81 Å
Cl ×1 at 0.1997 0.5660 0.5647; neighbours 1 Ca at 2.70 Å, 4 Ba at 3.18–3.35 Å
Cl ×1 at 0.7940 0.4059 0.4426; neighbours 1 Ca at 2.76 Å, 4 Ba at 3.23–3.49 Å
O ×1 at 0.8176 0.2883 0.0831; neighbours 1 Ir at 2.05 Å, 1 Nb at 2.19 Å, 4 Ba at 2.67–3.26 Å
O ×1 at 0.7070 0.0710 0.2483; neighbours 1 Nb at 1.88 Å, 4 Ba at 2.58–3.38 Å
O ×1 at 0.7688 0.2727 0.7135; neighbours 1 Nb at 2.03 Å, 1 Ca at 2.24 Å, 2 Ba at 2.50–2.67 Å
O ×1 at 0.2329 0.6679 0.2491; neighbours 1 Nb at 1.88 Å, 4 Ba at 2.53–3.44 Å
O ×1 at 0.1255 0.1972 0.2381; neighbours 1 Nb at 1.88 Å, 4 Ba at 2.55–3.48 Å
O ×1 at 0.2161 0.7148 0.9031; neighbours 1 Nb at 2.05 Å, 1 Ir at 2.09 Å, 4 Ba at 2.66–3.41 Å
O ×1 at 0.8699 0.7800 0.7685; neighbours 1 Nb at 1.91 Å, 4 Ba at 2.50–3.48 Å
O ×1 at 0.6843 0.1489 0.9059; neighbours 1 Nb at 2.07 Å, 1 Ir at 2.08 Å, 4 Ba at 2.60–3.18 Å
O ×1 at 0.0925 0.2167 0.8970; neighbours 1 Ir at 2.05 Å, 1 Nb at 2.11 Å, 4 Ba at 2.50–3.52 Å
O ×1 at 0.3083 0.8848 0.0819; neighbours 1 Ir at 2.06 Å, 1 Nb at 2.19 Å, 4 Ba at 2.71–3.28 Å
O ×1 at 0.2528 0.9436 0.7229; neighbours 1 Nb at 1.98 Å, 1 Ca at 2.28 Å, 3 Ba at 2.48–3.43 Å
O ×1 at 0.9075 0.7963 0.0858; neighbours 1 Ir at 2.06 Å, 1 Nb at 2.16 Å, 4 Ba at 2.63–3.39 Å
Volume 455.1 Å³ per formula unit, formation energy −1529 kcal/mol

---

### Ba6CaIrNb2Cl2O12
Space group P1 (No. 1), 24 atoms in the conventional cell
Cell: a = 5.929 Å, b = 5.949 Å, c = 15.839 Å, α = 83.67 °, β = 87.11 °, γ = 60.25 °
Ba ×1 at 0.3123 0.4212 0.3804; neighbours 3 O at 2.58–2.66 Å, 4 Cl at 3.10–3.81 Å
Ba ×1 at 0.3612 0.2133 0.7702; neighbours 9 O at 2.51–3.39 Å, 1 Cl at 3.06 Å
Ba ×1 at 0.6972 0.5878 0.6388; neighbours 3 O at 2.55 Å, 4 Cl at 3.22–3.93 Å
Ba ×1 at 0.6917 0.5346 0.8868; neighbours 9 O at 2.64–3.34 Å
Ba ×1 at 0.3425 0.1985 0.0060; neighbours 6 O at 2.53–2.77 Å
Ba ×1 at 0.6506 0.7934 0.2340; neighbours 9 O at 2.60–3.45 Å, 1 Cl at 3.17 Å
Ca ×1 at 0.2967 0.5027 0.1662; neighbours 6 O at 2.29–2.64 Å
Nb ×1 at 0.0275 0.8692 0.8133; neighbours 6 O at 1.89–2.17 Å
Nb ×1 at 0.9782 0.1497 0.1979; neighbours 6 O at 1.92–2.23 Å
Ir ×1 at 0.9670 0.9776 0.0115; neighbours 4 O at 2.02–2.11 Å
Cl ×1 at 0.6750 0.6867 0.4348; neighbours 5 Ba at 3.17–3.81 Å
Cl ×1 at 0.3259 0.3432 0.5775; neighbours 5 Ba at 3.06–3.93 Å
O ×1 at 0.2117 0.9406 0.9142; neighbours 1 Ir at 2.02 Å, 1 Nb at 2.17 Å, 4 Ba at 2.62–3.34 Å
O ×1 at 0.3489 0.7358 0.7541; neighbours 1 Nb at 1.90 Å, 4 Ba at 2.56–3.06 Å
O ×1 at 0.2111 0.2004 0.2650; neighbours 1 Nb at 1.94 Å, 1 Ca at 2.48 Å, 3 Ba at 2.60–3.45 Å
O ×1 at 0.8146 0.8031 0.7465; neighbours 1 Nb at 1.89 Å, 4 Ba at 2.55–3.39 Å
O ×1 at 0.8992 0.2303 0.7615; neighbours 1 Nb at 1.98 Å, 4 Ba at 2.56–3.24 Å
O ×1 at 0.7201 0.1059 0.1117; neighbours 1 Ir at 2.04 Å, 1 Nb at 2.23 Å, 1 Ca at 2.64 Å, 2 Ba at 2.66–2.70 Å
O ×1 at 0.0813 0.7978 0.2629; neighbours 1 Nb at 2.03 Å, 1 Ca at 2.29 Å, 3 Ba at 2.58–3.37 Å
O ×1 at 0.2284 0.9037 0.1102; neighbours 1 Nb at 2.09 Å, 1 Ir at 2.11 Å, 1 Ca at 2.29 Å, 2 Ba at 2.59–3.02 Å
O ×1 at 0.9612 0.4379 0.1248; neighbours 1 Nb at 1.92 Å, 1 Ca at 2.34 Å, 2 Ba at 2.73–2.77 Å
O ×1 at 0.7363 0.0323 0.9066; neighbours 1 Ir at 2.10 Å, 1 Nb at 2.12 Å, 4 Ba at 2.57–3.15 Å
O ×1 at 0.6550 0.3366 0.2556; neighbours 1 Nb at 1.92 Å, 1 Ca at 2.33 Å, 3 Ba at 2.66–3.30 Å
O ×1 at 0.1396 0.5309 0.8795; neighbours 1 Nb at 1.97 Å, 4 Ba at 2.51–3.29 Å
Volume 482.1 Å³ per formula unit, formation energy −1555 kcal/mol

---

### Ba13Ca2Re9Cl3O45
Space group P3 (No. 143), 144 atoms in the conventional cell
Cell: a = 18.594 Å, c = 7.653 Å
Ba ×3 at 0.7531 0.1746 0.2322; neighbours 9 O at 2.68–3.12 Å, 2 Cl at 3.30–3.53 Å
Ba ×3 at 0.4206 0.5055 0.2326; neighbours 9 O at 2.70–3.05 Å, 2 Cl at 3.29–3.49 Å
Ba ×3 at 0.0884 0.8407 0.2344; neighbours 9 O at 2.69–3.11 Å, 2 Cl at 3.30–3.50 Å
Ba ×3 at 0.5815 0.8268 0.7334; neighbours 9 O at 2.67–3.29 Å, 2 Cl at 3.26–3.49 Å
Ba ×3 at 0.2490 0.1618 0.7358; neighbours 9 O at 2.67–3.30 Å, 2 Cl at 3.24–3.46 Å
Ba ×3 at 0.9123 0.4941 0.7321; neighbours 9 O at 2.69–3.16 Å, 2 Cl at 3.28–3.46 Å
Ba ×3 at 0.3360 0.0023 0.4876; neighbours 9 O at 2.66–2.80 Å
Ba ×1 at 0.3333 0.6667 0.4955; neighbours 9 O at 2.70–2.76 Å
Ba ×1 at 0.0000 0.0000 0.4973; neighbours 9 O at 2.70–2.76 Å
Ba ×1 at 0.6667 0.3333 0.4888; neighbours 9 O at 2.67–2.80 Å
Ba ×1 at 0.3333 0.6667 0.9917; neighbours 9 O at 2.70–2.75 Å
Ba ×1 at 0.0000 0.0000 0.9944; neighbours 9 O at 2.70–2.75 Å
Ca ×1 at 0.6667 0.3333 0.9821; neighbours 9 O at 2.48–2.63 Å
Ca ×3 at 0.3352 0.0014 0.9840; neighbours 9 O at 2.45–2.66 Å
Re ×3 at 0.7984 0.2653 0.7988; neighbours 5 O at 1.74–1.84 Å
Re ×3 at 0.4693 0.5961 0.7930; neighbours 5 O at 1.74–1.84 Å
Re ×3 at 0.1372 0.9313 0.7956; neighbours 5 O at 1.74–1.84 Å
Re ×3 at 0.5379 0.7401 0.2808; neighbours 5 O at 1.74–1.84 Å
Re ×3 at 0.2059 0.0759 0.2831; neighbours 5 O at 1.74–1.83 Å
Re ×3 at 0.8697 0.4089 0.2727; neighbours 5 O at 1.73–1.83 Å
Cl ×3 at 0.6668 0.9990 0.9564; neighbours 6 Ba at 3.24–3.53 Å
Cl ×3 at 0.6676 0.0009 0.4619; neighbours 6 Ba at 3.29–3.49 Å
O ×3 at 0.5122 0.5490 0.9350; neighbours 1 Re at 1.81 Å, 1 Ca at 2.61 Å, 2 Ba at 2.71–2.84 Å
O ×3 at 0.1803 0.8844 0.9377; neighbours 1 Re at 1.81 Å, 1 Ca at 2.62 Å, 2 Ba at 2.71–2.82 Å
O ×3 at 0.8413 0.2159 0.9351; neighbours 1 Re at 1.82 Å, 1 Ca at 2.66 Å, 2 Ba at 2.68–2.82 Å
O ×3 at 0.7068 0.2176 0.9368; neighbours 1 Re at 1.81 Å, 1 Ca at 2.63 Å, 2 Ba at 2.68–2.84 Å
O ×3 at 0.3772 0.5488 0.9301; neighbours 1 Re at 1.82 Å, 3 Ba at 2.70–2.86 Å
O ×3 at 0.0450 0.8835 0.9326; neighbours 1 Re at 1.82 Å, 3 Ba at 2.69–2.88 Å
O ×3 at 0.8238 0.4502 0.4261; neighbours 1 Re at 1.83 Å, 3 Ba at 2.67–2.80 Å
O ×3 at 0.4939 0.7859 0.4275; neighbours 1 Re at 1.83 Å, 3 Ba at 2.73–2.82 Å
O ×3 at 0.1609 0.1204 0.4299; neighbours 1 Re at 1.83 Å, 3 Ba at 2.74–2.81 Å
O ×3 at 0.6257 0.7818 0.4302; neighbours 1 Re at 1.82 Å, 3 Ba at 2.69–2.82 Å
O ×3 at 0.2942 0.1188 0.4321; neighbours 1 Re at 1.82 Å, 3 Ba at 2.68–2.82 Å
O ×3 at 0.9563 0.4493 0.4267; neighbours 1 Re at 1.83 Å, 3 Ba at 2.66–2.83 Å
O ×3 at 0.5779 0.6783 0.7627; neighbours 1 Re at 1.84 Å, 1 Ca at 2.46 Å, 2 Ba at 2.74–2.76 Å
O ×3 at 0.2458 0.0141 0.7653; neighbours 1 Re at 1.84 Å, 1 Ca at 2.45 Å, 2 Ba at 2.73–2.78 Å
O ×3 at 0.9067 0.3471 0.7652; neighbours 1 Re at 1.84 Å, 1 Ca at 2.49 Å, 2 Ba at 2.69–2.80 Å
O ×3 at 0.7716 0.3473 0.7645; neighbours 1 Re at 1.84 Å, 1 Ca at 2.48 Å, 2 Ba at 2.69–2.80 Å
O ×3 at 0.4439 0.6781 0.7491; neighbours 1 Re at 1.84 Å, 3 Ba at 2.67–2.76 Å
O ×3 at 0.1111 0.0129 0.7515; neighbours 1 Re at 1.84 Å, 3 Ba at 2.67–2.76 Å
O ×3 at 0.7629 0.3308 0.2177; neighbours 1 Re at 1.83 Å, 1 Ca at 2.56 Å, 2 Ba at 2.76–2.82 Å
O ×3 at 0.4309 0.6562 0.2482; neighbours 1 Re at 1.83 Å, 3 Ba at 2.70–2.75 Å
O ×3 at 0.0990 0.9912 0.2504; neighbours 1 Re at 1.83 Å, 3 Ba at 2.70–2.75 Å
O ×3 at 0.5685 0.6642 0.2163; neighbours 1 Re at 1.84 Å, 1 Ca at 2.54 Å, 2 Ba at 2.76–2.86 Å
O ×3 at 0.2373 0.0007 0.2185; neighbours 1 Re at 1.83 Å, 1 Ca at 2.55 Å, 2 Ba at 2.75–2.88 Å
O ×3 at 0.8983 0.3307 0.2165; neighbours 1 Re at 1.83 Å, 1 Ca at 2.56 Å, 2 Ba at 2.76–2.81 Å
O ×3 at 0.7676 0.2046 0.6102; neighbours 1 Re at 1.74 Å, 3 Ba at 2.93–3.21 Å
O ×3 at 0.4393 0.5335 0.6075; neighbours 1 Re at 1.74 Å, 3 Ba at 2.91–3.29 Å
O ×3 at 0.1072 0.8686 0.6105; neighbours 1 Re at 1.74 Å, 3 Ba at 2.91–3.30 Å
O ×3 at 0.9072 0.4838 0.1098; neighbours 1 Re at 1.73 Å, 3 Ba at 2.90–3.02 Å
O ×3 at 0.5693 0.8104 0.1087; neighbours 1 Re at 1.74 Å, 3 Ba at 2.89–3.11 Å
O ×3 at 0.2367 0.1458 0.1105; neighbours 1 Re at 1.74 Å, 3 Ba at 2.88–3.12 Å
Volume 1145.8 Å³ per formula unit, formation energy −4189 kcal/mol